Crystal structures (calculated, ±5 kJ/mol per atom)

MgCo2V2O8
Space group P1 (No. 1), 13 atoms in the conventional cell
Cell: a = 5.223 Å, b = 5.420 Å, c = 7.780 Å, α = 96.57 °, β = 99.61 °, γ = 118.32 °
Mg ×1 at 0.7545 0.0635 0.1904; neighbours 5 O at 1.92–2.12 Å
V ×1 at 0.5398 0.4236 0.2458; neighbours 4 O at 1.65–1.77 Å, 1 Co at 2.70 Å
V ×1 at 0.4333 0.6195 0.7709; neighbours 4 O at 1.67–1.75 Å
Co ×1 at 0.2121 0.0288 0.9355; neighbours 5 O at 2.00–2.19 Å, 1 V at 2.70 Å
Co ×1 at 0.0017 0.8667 0.5695; neighbours 4 O at 1.92–2.00 Å
O ×1 at 0.6747 0.3630 0.0733; neighbours 1 V at 1.69 Å, 1 Mg at 2.12 Å, 1 Co at 2.19 Å
O ×1 at 0.6388 0.2623 0.3887; neighbours 1 V at 1.65 Å, 1 Mg at 2.11 Å
O ×1 at 0.1485 0.2127 0.1498; neighbours 1 V at 1.77 Å, 1 Mg at 1.92 Å, 1 Co at 2.00 Å
O ×1 at 0.2497 0.2445 0.7389; neighbours 1 V at 1.75 Å, 2 Co at 1.98–2.01 Å
O ×1 at 0.7333 0.7945 0.3442; neighbours 1 V at 1.76 Å, 1 Co at 1.92 Å, 1 Mg at 1.96 Å
O ×1 at 0.8063 0.7477 0.7692; neighbours 1 V at 1.73 Å, 2 Co at 2.00 Å
O ×1 at 0.4159 0.7883 0.9700; neighbours 1 V at 1.75 Å, 1 Mg at 2.05 Å, 1 Co at 2.05 Å
O ×1 at 0.2706 0.7057 0.6038; neighbours 1 V at 1.67 Å, 1 Co at 1.97 Å
Volume 186.3 Å³ per formula unit, formation energy -2601 kJ/mol

---

CrCl3
Space group P3_212 (No. 153), 24 atoms in the conventional cell
Cell: a = 5.936 Å, c = 18.651 Å
Cr ×3 at 0.5560 0.4440 0.6667; neighbours 6 Cl at 2.34 Å
Cr ×3 at 0.2226 0.7774 0.6667; neighbours 6 Cl at 2.34 Å
Cl ×6 at 0.5754 0.1107 0.9285; neighbours 2 Cr at 2.34 Å
Cl ×6 at 0.5357 0.7569 0.5952; neighbours 2 Cr at 2.34 Å
Cl ×6 at 0.8894 0.1324 0.2619; neighbours 2 Cr at 2.34 Å
Volume 94.8 Å³ per formula unit, formation energy -548 kJ/mol

---

Mg4Si3
Space group P1 (No. 1), 14 atoms in the conventional cell
Cell: a = 5.540 Å, b = 7.196 Å, c = 7.428 Å, α = 108.34 °, β = 95.09 °, γ = 107.02 °
Mg ×1 at 0.9839 0.0526 0.5364; neighbours 5 Si at 2.69–2.94 Å, 6 Mg at 3.16–3.30 Å
Mg ×1 at 0.3859 0.7244 0.3818; neighbours 4 Si at 2.76–2.94 Å, 5 Mg at 2.91–3.30 Å
Mg ×1 at 0.3976 0.9653 0.7927; neighbours 5 Si at 2.74–2.89 Å, 7 Mg at 2.96–3.38 Å
Mg ×1 at 0.8073 0.6215 0.6195; neighbours 6 Si at 2.75–3.13 Å, 5 Mg at 3.03–3.34 Å
Mg ×1 at 0.3453 0.3585 0.0520; neighbours 5 Si at 2.69–3.06 Å, 7 Mg at 2.91–3.43 Å
Mg ×1 at 0.7951 0.2263 0.2303; neighbours 5 Si at 2.79–3.01 Å, 8 Mg at 3.10–3.52 Å
Mg ×1 at 0.8435 0.3863 0.8887; neighbours 4 Si at 2.71–2.82 Å, 6 Mg at 3.02–3.27 Å
Mg ×1 at 0.2062 0.9305 0.1450; neighbours 6 Si at 2.71–3.05 Å, 6 Mg at 2.91–3.52 Å
Si ×1 at 0.6231 0.7654 0.0096; neighbours 3 Si at 2.42–2.54 Å, 6 Mg at 2.89–3.13 Å
Si ×1 at 0.2982 0.3473 0.4317; neighbours 2 Si at 2.40 Å, 6 Mg at 2.69–2.95 Å
Si ×1 at 0.5376 0.1545 0.5314; neighbours 1 Si at 2.40 Å, 8 Mg at 2.73–3.08 Å
Si ×1 at 0.2575 0.5491 0.7484; neighbours 2 Si at 2.41 Å, 4 Mg at 2.71–3.06 Å
Si ×1 at 0.9235 0.0163 0.8850; neighbours 1 Si at 2.54 Å, 8 Mg at 2.69–2.87 Å
Si ×1 at 0.8452 0.6520 0.2474; neighbours 1 Si at 2.53 Å, 8 Mg at 2.73–2.95 Å
Volume 131.7 Å³ per formula unit, formation energy 21 kJ/mol

---

CuGeI3
Space group Cm (No. 8), 10 atoms in the conventional cell
Cell: a = 13.823 Å, b = 4.164 Å, c = 6.028 Å, β = 112.90 °
Cu ×2 at 0.5609 0.0000 0.9439; neighbours 4 I at 2.58–2.65 Å
Ge ×2 at 0.2436 0.5000 0.4391; neighbours 3 I at 2.74–2.91 Å
I ×2 at 0.4020 0.0000 0.5362; neighbours 1 Cu at 2.58 Å, 2 Ge at 2.91 Å
I ×2 at 0.2402 0.5000 0.8902; neighbours 1 Cu at 2.62 Å, 1 Ge at 2.74 Å
I ×2 at 0.5607 0.5000 0.2146; neighbours 2 Cu at 2.65 Å
Volume 159.8 Å³ per formula unit, formation energy -128 kJ/mol

---

K2LiPrBr6
Space group Fm-3m (No. 225), 40 atoms in the conventional cell
Cell: a = 10.961 Å
K ×8 at 0.2500 0.2500 0.7500; neighbours 12 Br at 3.88 Å
Li ×4 at 0.5000 0.0000 0.0000; neighbours 6 Br at 2.65 Å
Pr ×4 at 0.5000 0.0000 0.5000; neighbours 6 Br at 2.83 Å
Br ×24 at 0.2586 0.5000 0.5000; neighbours 1 Li at 2.65 Å, 1 Pr at 2.83 Å, 4 K at 3.88 Å
Volume 329.3 Å³ per formula unit, formation energy -1907 kJ/mol

---

Na4Cu7P4Cl2O18
Space group Cm (No. 8), 70 atoms in the conventional cell
Cell: a = 10.178 Å, b = 13.585 Å, c = 6.356 Å, β = 91.06 °
Na ×4 at 0.0012 0.6732 0.9916; neighbours 4 O at 2.19–2.53 Å, 2 Cl at 2.76–3.21 Å
Na ×4 at 0.0006 0.7205 0.5042; neighbours 6 O at 2.19–2.57 Å, 1 Cl at 3.40 Å
Cu ×2 at 0.4915 0.5000 0.9979; neighbours 6 O at 1.85–2.25 Å
Cu ×4 at 0.6975 0.6145 0.7554; neighbours 4 O at 1.92–2.03 Å, 1 Cl at 2.59 Å
Cu ×2 at 0.4905 0.5000 0.5064; neighbours 6 O at 1.83–2.27 Å
Cu ×4 at 0.3035 0.6185 0.2472; neighbours 4 O at 1.90–2.01 Å, 1 Cl at 2.74 Å
Cu ×2 at 0.8929 0.5000 0.3306; neighbours 2 O at 1.94 Å, 2 Cl at 2.27 Å
P ×4 at 0.2895 0.6722 0.7498; neighbours 4 O at 1.50–1.56 Å
P ×4 at 0.7073 0.6621 0.2550; neighbours 4 O at 1.53–1.56 Å
Cl ×2 at 0.8956 0.5000 0.6891; neighbours 3 Cu at 2.28–2.59 Å, 4 Na at 3.21–3.40 Å
Cl ×2 at 0.0903 0.5000 0.1691; neighbours 3 Cu at 2.27–2.74 Å, 2 Na at 2.76 Å
O ×4 at 0.3532 0.6211 0.9445; neighbours 1 P at 1.55 Å, 2 Cu at 2.00–2.19 Å
O ×4 at 0.1430 0.6638 0.7375; neighbours 1 P at 1.50 Å, 2 Na at 2.19 Å
O ×4 at 0.8292 0.7168 0.7601; neighbours 1 P at 1.56 Å, 1 Cu at 1.93 Å, 2 Na at 2.34–2.41 Å
O ×2 at 0.5870 0.5000 0.7527; neighbours 4 Cu at 1.83–1.92 Å
O ×4 at 0.3581 0.6293 0.5520; neighbours 1 P at 1.56 Å, 2 Cu at 2.01–2.24 Å, 1 Na at 2.52 Å
O ×4 at 0.6374 0.6224 0.4493; neighbours 1 P at 1.53 Å, 2 Cu at 2.03–2.27 Å, 1 Na at 2.57 Å
O ×4 at 0.1843 0.7266 0.2408; neighbours 1 P at 1.53 Å, 1 Cu at 1.91 Å, 2 Na at 2.53 Å
O ×4 at 0.8568 0.6379 0.2732; neighbours 1 P at 1.56 Å, 1 Cu at 1.94 Å, 2 Na at 2.34–2.39 Å
O ×2 at 0.4020 0.5000 0.2512; neighbours 4 Cu at 1.84–1.90 Å
O ×4 at 0.6485 0.6139 0.0577; neighbours 1 P at 1.53 Å, 2 Cu at 1.99–2.25 Å
Volume 439.4 Å³ per formula unit, formation energy -6199 kJ/mol